## Polymorphs of Bi7Ta3O18 (computed, ±7 meV/atom)

1) C2/m, 399.4 Å³ per formula unit, energy above the lowest 1 meV/atom; a = 31.926 Å, b = 7.572 Å, c = 6.619 Å, β = 93.1 °
   Ta: 6 O at 1.89–2.13 Å
   Bi: 6 to 7 O at 2.04–2.89 Å
   O: 0 to 4 Bi at 2.04–2.89 Å, 0 to 2 Ta at 1.89–2.13 Å
2) P1, 402.2 Å³ per formula unit, energy above the lowest 0 meV/atom; a = 6.626 Å, b = 7.570 Å, c = 16.513 Å, α = 103.2 °, β = 93.7 °, γ = 90.1 °
   Ta: 6 O at 1.85–2.14 Å
   Bi: 6 to 7 O at 2.03–2.92 Å
   O: 0 to 2 Ta at 1.85–2.14 Å, 0 to 4 Bi at 2.03–2.92 Å


## Polymorphs of Ba2BiTaO6 (±1.5 kcal/mol)

a) Fm-3m, 156.7 Å³ per formula unit, energy above the lowest 3.9 kcal/mol; a = 8.558 Å
   Ba (0.250, 0.750, 0.750): 12 O at 3.03 Å
   Ta (0.000, 0.500, 0.000): 6 O at 1.98 Å
   Bi (0.000, 0.000, 0.000): 6 O at 2.30 Å
   O (0.231, 0.000, 0.500): 1 Ta at 1.98 Å, 1 Bi at 2.30 Å, 4 Ba at 3.03 Å
b) C2/m, 155.1 Å³ per formula unit, energy above the lowest 0.0 kcal/mol; a = 10.404 Å, b = 6.009 Å, c = 6.083 Å, β = 125.3 °
   Ba (0.249, 0.000, 0.244): 12 O at 2.68–3.41 Å
   Ta (0.500, 0.000, 0.000): 6 O at 1.99 Å
   Bi (0.500, 0.500, 0.500): 6 O at 2.33 Å
   O (0.465, 0.767, 0.192): 1 Ta at 1.99 Å, 1 Bi at 2.33 Å, 4 Ba at 2.78–3.28 Å
   O (0.771, 0.500, 0.705): 1 Ta at 1.99 Å, 1 Bi at 2.33 Å, 4 Ba at 2.68–3.41 Å
c) R-3, 155.2 Å³ per formula unit, energy above the lowest 0.2 kcal/mol; a = 6.066 Å, c = 14.612 Å
   Ba (0.333, 0.667, 0.416): 12 O at 2.71–3.37 Å
   Ta (0.333, 0.667, 0.167): 6 O at 1.99 Å
   Bi (0.667, 0.333, 0.333): 6 O at 2.33 Å
   O (0.637, 0.765, 0.089): 1 Ta at 1.99 Å, 1 Bi at 2.33 Å, 4 Ba at 2.71–3.37 Å